## Isostructural RB2C2, R = La, Ce, Pr, Nd, Eu and Gd, P4_2/mmc (No. 131) (computed, ±0.05 eV/atom)

- LaB2C2: a 3.823 Å, c 7.903 Å, R–C distance 2.84 Å, energy of formation -0.362 eV/atom
- CeB2C2: a 3.811 Å, c 7.667 Å, R–C distance 2.79 Å, energy of formation -0.395 eV/atom
- PrB2C2: a 3.810 Å, c 7.584 Å, R–C distance 2.78 Å, energy of formation -0.388 eV/atom
- NdB2C2: a 3.806 Å, c 7.512 Å, R–C distance 2.77 Å, energy of formation -0.389 eV/atom
- EuB2C2: a 3.806 Å, c 7.740 Å, R–C distance 2.80 Å, energy of formation -0.251 eV/atom
- GdB2C2: a 3.793 Å, c 7.260 Å, R–C distance 2.72 Å, energy of formation -0.369 eV/atom